Crystal structures (calculated, ±0.03 eV/atom)

### K3Ti8O17
Space group P1 (No. 1), 56 atoms in the conventional cell
Cell: a = 7.588 Å, b = 8.028 Å, c = 12.022 Å, α = 94.69 °, β = 90.00 °, γ = 103.66 °
K ×1 at 0.2557 0.0251 0.5572
K ×1 at 0.7781 0.1151 0.8190
K ×1 at 0.2809 0.1194 0.8392
K ×1 at 0.7206 0.8801 0.1611
K ×1 at 0.2208 0.8852 0.1809
K ×1 at 0.7433 0.9755 0.4437
Ti ×1 at 0.5576 0.2252 0.0761
Ti ×1 at 0.0530 0.2181 0.0726
Ti ×1 at 0.0767 0.3040 0.3269
Ti ×1 at 0.5748 0.3011 0.3253
Ti ×1 at 0.0974 0.3956 0.5782
Ti ×1 at 0.6002 0.3948 0.5768
Ti ×1 at 0.6208 0.4859 0.8298
Ti ×1 at 0.1228 0.4876 0.8307
Ti ×1 at 0.3776 0.5121 0.1691
Ti ×1 at 0.8790 0.5143 0.1703
Ti ×1 at 0.9017 0.6052 0.4227
Ti ×1 at 0.4007 0.6046 0.4222
Ti ×1 at 0.4250 0.6955 0.6730
Ti ×1 at 0.9238 0.6994 0.6747
Ti ×1 at 0.9439 0.7746 0.9239
Ti ×1 at 0.4451 0.7815 0.9271
O ×1 at 0.0017 0.0090 0.0026
O ×1 at 0.4971 0.9909 0.9973
O ×1 at 0.5351 0.1179 0.2313
O ×1 at 0.0270 0.1259 0.2266
O ×1 at 0.5521 0.2132 0.4666
O ×1 at 0.0544 0.2134 0.4662
O ×1 at 0.5689 0.2985 0.7065
O ×1 at 0.0803 0.2997 0.7080
O ×1 at 0.5874 0.3466 0.9333
O ×1 at 0.0870 0.3486 0.9362
O ×1 at 0.3159 0.2739 0.0890
O ×1 at 0.8214 0.2756 0.0882
O ×1 at 0.8426 0.3701 0.3268
O ×1 at 0.3426 0.3704 0.3250
O ×1 at 0.8638 0.4538 0.5671
O ×1 at 0.3632 0.4545 0.5666
O ×1 at 0.8860 0.5428 0.8110
O ×1 at 0.3856 0.5433 0.8120
O ×1 at 0.6135 0.4555 0.1882
O ×1 at 0.1150 0.4587 0.1889
O ×1 at 0.6364 0.5467 0.4341
O ×1 at 0.1365 0.5451 0.4322
O ×1 at 0.6575 0.6300 0.6745
O ×1 at 0.1574 0.6294 0.6737
O ×1 at 0.6793 0.7266 0.9113
O ×1 at 0.1831 0.7238 0.9114
O ×1 at 0.9141 0.6539 0.0671
O ×1 at 0.4123 0.6507 0.0633
O ×1 at 0.9192 0.7022 0.2936
O ×1 at 0.4306 0.6996 0.2918
O ×1 at 0.9464 0.7867 0.5335
O ×1 at 0.4466 0.7867 0.5337
O ×1 at 0.4639 0.8742 0.7730
O ×1 at 0.9763 0.8822 0.7689
Volume 354.5 Å³ per formula unit, formation energy −3.133 eV/atom

### K2Ti8O17
Space group C2/m (No. 12), 54 atoms in the conventional cell
Cell: a = 15.621 Å, b = 3.770 Å, c = 11.950 Å, β = 95.80 °
K ×4 at 0.5549 0.0000 0.3035
Ti ×4 at 0.6101 0.5000 0.5720
Ti ×4 at 0.6519 0.5000 0.8281
Ti ×4 at 0.6944 0.5000 0.0761
Ti ×4 at 0.7422 0.5000 0.3315
O ×4 at 0.5650 0.5000 0.7180
O ×4 at 0.6066 0.5000 0.9622
O ×4 at 0.6508 0.5000 0.2095
O ×4 at 0.6711 0.5000 0.4353
O ×4 at 0.6372 0.0000 0.5835
O ×4 at 0.6868 0.0000 0.8219
O ×4 at 0.7286 0.0000 0.0677
O ×4 at 0.7725 0.0000 0.3185
O ×2 at 0.0000 0.0000 0.5000
Volume 350.1 Å³ per formula unit, formation energy −3.172 eV/atom

KTi4O8
Space group I4/m (No. 87), 26 atoms in the conventional cell
Cell: a = 10.077 Å, c = 2.965 Å
K ×2; neighbours 12 O at 2.95–3.38 Å
Ti ×8; neighbours 6 O at 1.93–2.00 Å
O ×8; neighbours 3 Ti at 1.98–2.00 Å, 2 K at 2.95 Å
O ×8; neighbours 3 Ti at 1.93–1.96 Å, 1 K at 3.38 Å
Volume 150.5 Å³ per formula unit, formation energy -3.149 eV/atom

K2Ti2O5
Space group C2/m (No. 12), 18 atoms in the conventional cell
Cell: a = 11.351 Å, b = 3.786 Å, c = 6.545 Å, β = 100.04 °
K ×4; neighbours 9 O at 2.69–3.44 Å
Ti ×4; neighbours 5 O at 1.71–1.99 Å
O ×4; neighbours 3 Ti at 1.97 Å, 2 K at 2.69–3.44 Å
O ×4; neighbours 1 Ti at 1.71 Å, 5 K at 2.69–3.16 Å
O ×2; neighbours 2 Ti at 1.89 Å, 4 K at 3.00 Å
Volume 138.5 Å³ per formula unit, formation energy -2.897 eV/atom

KTiO3
Space group P4mm (No. 99), 5 atoms in the conventional cell
Cell: a = 3.673 Å, c = 5.480 Å
K ×1; neighbours 8 O at 2.78–2.83 Å
Ti ×1; neighbours 5 O at 1.70–1.94 Å
O ×2; neighbours 2 Ti at 1.94 Å, 2 K at 2.83 Å
O ×1; neighbours 1 Ti at 1.70 Å, 4 K at 2.78 Å
Volume 73.9 Å³ per formula unit, formation energy -2.392 eV/atom

KTlO2
Space group R-3m (No. 166), 12 atoms in the conventional cell
Cell: a = 3.412 Å, c = 18.167 Å
K ×3; neighbours 6 O at 2.70 Å
Tl ×3; neighbours 6 O at 2.30 Å
O ×6; neighbours 3 Tl at 2.30 Å, 3 K at 2.70 Å
Volume 61.0 Å³ per formula unit, formation energy -1.246 eV/atom

KTl3O6
Space group Cm (No. 8), 20 atoms in the conventional cell
Cell: a = 21.715 Å, b = 3.563 Å, c = 4.114 Å, β = 92.15 °
K ×2; neighbours 8 O at 2.76–2.89 Å
Tl ×2; neighbours 4 O at 2.06–2.29 Å
Tl ×2; neighbours 6 O at 2.14–2.46 Å
Tl ×2; neighbours 6 O at 2.12–2.36 Å
O ×2; neighbours 4 Tl at 2.28–2.30 Å
O ×2; neighbours 2 Tl at 2.06 Å, 2 K at 2.86–2.89 Å
O ×2; neighbours 4 Tl at 2.14–2.36 Å
O ×2; neighbours 4 Tl at 2.12–2.46 Å
O ×2; neighbours 1 O at 1.46 Å, 2 Tl at 2.26 Å, 2 K at 2.86 Å
O ×2; neighbours 1 O at 1.46 Å, 4 K at 2.76–2.79 Å
Volume 159.1 Å³ per formula unit, formation energy -0.753 eV/atom

K5Tl3O
Space group Cmcm (No. 63), 72 atoms in the conventional cell
Cell: a = 8.260 Å, b = 31.918 Å, c = 8.670 Å
K ×8; neighbours 1 O at 2.63 Å, 6 K at 3.41–4.01 Å, 4 Tl at 3.63–3.80 Å
K ×8; neighbours 1 O at 2.49 Å, 5 Tl at 3.48–4.34 Å, 8 K at 3.51–4.14 Å
K ×8; neighbours 2 O at 2.75–2.79 Å, 9 K at 3.33–4.14 Å, 4 Tl at 3.84–4.21 Å
K ×8; neighbours 1 O at 2.60 Å, 8 K at 3.41–4.16 Å, 6 Tl at 3.59–4.34 Å
K ×8; neighbours 1 O at 2.50 Å, 6 K at 3.27–3.82 Å, 5 Tl at 3.63–4.25 Å
Tl ×8; neighbours 4 Tl at 3.08–3.47 Å, 9 K at 3.63–4.34 Å
Tl ×8; neighbours 3 Tl at 3.00–3.47 Å, 8 K at 3.59–4.21 Å
Tl ×8; neighbours 5 Tl at 3.00–3.53 Å, 7 K at 3.48–4.34 Å
O ×4; neighbours 6 K at 2.50–2.79 Å
O ×4; neighbours 6 K at 2.49–2.63 Å
Volume 285.7 Å³ per formula unit, formation energy -0.512 eV/atom